Relaxed crystal structures (calculated, ±1.2 kcal/mol per atom)

Er5Ni2Bi
Space group I4/mcm (No. 140), 32 atoms in the conventional cell
Cell: a = 7.615 Å, c = 13.081 Å
Er ×4 at 0.0000 0.0000 0.5000
Er ×16 at 0.6554 0.1554 0.1347
Ni ×8 at 0.1330 0.6330 0.0000
Bi ×4 at 0.5000 0.5000 0.2500
Volume 189.7 Å³ per formula unit, formation energy -98 kcal/mol

---

ErNiBi
Space group F-43m (No. 216), 12 atoms in the conventional cell
Cell: a = 6.359 Å
Er ×4 at 0.5000 0.0000 0.0000
Ni ×4 at 0.2500 0.7500 0.7500
Bi ×4 at 0.0000 0.5000 0.5000
Volume 64.3 Å³ per formula unit, formation energy -55 kcal/mol

---

ErBi12O20
Space group P1 (No. 1), 33 atoms in the conventional cell
Cell: a = 8.765 Å, b = 8.784 Å, c = 8.825 Å, α = 108.59 °, β = 109.55 °, γ = 109.59 °
Er ×1 at 0.0077 0.9760 0.9809
Bi ×1 at 0.8306 0.4883 0.6685
Bi ×1 at 0.8562 0.6838 0.1651
Bi ×1 at 0.8137 0.1258 0.2839
Bi ×1 at 0.6937 0.8329 0.5256
Bi ×1 at 0.5031 0.3388 0.1969
Bi ×1 at 0.6801 0.1726 0.8608
Bi ×1 at 0.3161 0.8124 0.1339
Bi ×1 at 0.5060 0.6907 0.8253
Bi ×1 at 0.3363 0.1854 0.4985
Bi ×1 at 0.1793 0.8437 0.6599
Bi ×1 at 0.1494 0.3093 0.8200
Bi ×1 at 0.1673 0.4686 0.3041
O ×1 at 0.8889 0.2685 0.6680
O ×1 at 0.7410 0.6278 0.3941
O ×1 at 0.0051 0.6932 0.0082
O ×1 at 0.9996 1.0000 0.6960
O ×1 at 0.7679 0.3823 0.1126
O ×1 at 0.6317 0.2617 0.3755
O ×1 at 0.0103 0.2339 0.0222
O ×1 at 0.9729 0.9914 0.2178
O ×1 at 0.6275 0.8827 0.2501
O ×1 at 0.6210 0.3821 0.7280
O ×1 at 0.6294 0.9956 0.9911
O ×1 at 0.7376 0.7600 0.7489
O ×1 at 0.3789 0.1089 0.7491
O ×1 at 0.3337 0.6072 0.2198
O ×1 at 0.2846 0.0143 0.0417
O ×1 at 0.2537 0.6399 0.8772
O ×1 at 0.3763 0.7394 0.6195
O ×1 at 0.1119 0.7801 0.3830
O ×1 at 0.2255 0.3330 0.6091
O ×1 at 0.3630 0.3696 0.3649
Volume 527.4 Å³ per formula unit, formation energy -1015 kcal/mol

---

ErBiO3
Space group R3c (No. 161), 30 atoms in the conventional cell
Cell: a = 6.048 Å, c = 14.996 Å
Er ×6 at 0.6667 0.3333 0.6090
Bi ×6 at 0.0000 0.0000 0.4847
O ×18 at 0.5656 0.6073 0.5537
Volume 79.2 Å³ per formula unit, formation energy -292 kcal/mol

---

Er2BiO2
Space group I4/mmm (No. 139), 10 atoms in the conventional cell
Cell: a = 3.828 Å, c = 13.028 Å
Er ×4 at 0.0000 0.0000 0.6658
Bi ×2 at 0.0000 0.0000 0.0000
O ×4 at 0.5000 0.0000 0.7500
Volume 95.5 Å³ per formula unit, formation energy -342 kcal/mol

---

Er2Bi2O7
Space group P4_1 (No. 76), 44 atoms in the conventional cell
Cell: a = 7.119 Å, c = 12.761 Å
Er ×4 at 0.6558 0.6028 0.6384
Er ×4 at 0.8732 0.8648 0.8549
Bi ×4 at 0.6225 0.9008 0.1196
Bi ×4 at 0.6291 0.8594 0.4107
O ×4 at 0.5639 0.9315 0.9009
O ×4 at 0.5862 0.3013 0.5735
O ×4 at 0.6257 0.9038 0.5736
O ×4 at 0.7027 0.6015 0.4666
O ×4 at 0.6480 0.7283 0.2687
O ×4 at 0.8629 0.8205 0.0275
O ×4 at 0.8345 0.0558 0.4166
Volume 161.7 Å³ per formula unit, formation energy -576 kcal/mol

---

Relaxed crystal structures (±0.05 eV/atom)

### ErBiW2O9
Space group P2_1/m (No. 11), 26 atoms in the conventional cell
Cell: a = 3.943 Å, b = 5.608 Å, c = 15.888 Å, β = 90.74 °
Er ×2 at 0.2487 0.7500 0.6650
Bi ×2 at 0.3009 0.2500 0.0557
W ×2 at 0.3159 0.7500 0.4118
W ×2 at 0.1995 0.2500 0.8411
O ×2 at 0.2576 0.7500 0.5221
O ×4 at 0.2617 0.4782 0.9427
O ×2 at 0.2513 0.7500 0.1468
O ×2 at 0.7662 0.7500 0.4040
O ×4 at 0.7450 0.5006 0.2268
O ×4 at 0.7528 0.5285 0.6433
Volume 175.7 Å³ per formula unit, formation energy -2.439 eV/atom

### ErBiW2O9
Space group Pnma (No. 62), 52 atoms in the conventional cell
Cell: a = 31.770 Å, b = 5.605 Å, c = 3.946 Å
Er ×4 at 0.1675 0.7500 0.7658
Bi ×4 at 0.9721 0.2500 0.7981
W ×4 at 0.2939 0.7500 0.7038
W ×4 at 0.0794 0.2500 0.7071
O ×4 at 0.7389 0.7500 0.7258
O ×8 at 0.0286 0.0215 0.7645
O ×4 at 0.9266 0.7500 0.7439
O ×4 at 0.7978 0.7500 0.2461
O ×8 at 0.8866 0.9996 0.2338
O ×8 at 0.6784 0.9717 0.2297
Volume 175.7 Å³ per formula unit, formation energy -2.440 eV/atom

### ErPdBi
Space group F-43m (No. 216), 12 atoms in the conventional cell
Cell: a = 6.573 Å
Er ×4 at 0.7500 0.2500 0.2500
Bi ×4 at 0.2500 0.7500 0.7500
Pd ×4 at 0.0000 0.0000 0.0000
Volume 71.0 Å³ per formula unit, formation energy -1.063 eV/atom

### ErPtBi
Space group F-43m (No. 216), 12 atoms in the conventional cell
Cell: a = 6.596 Å
Er ×4 at 0.2500 0.2500 0.7500
Bi ×4 at 0.7500 0.2500 0.7500
Pt ×4 at 0.0000 0.0000 0.5000
Volume 71.7 Å³ per formula unit, formation energy -1.085 eV/atom